Relaxed crystal structures (calculated, machine-learned potential, ±1.2 kcal/mol per atom)

### CaSiP2
Space group P4_12_12 (No. 92), 64 atoms in the conventional cell
Cell: a = 7.143 Å, c = 26.130 Å
Ca ×8 at 0.6536 0.3772 0.3189; neighbours 7 P at 2.90–3.13 Å, 1 Si at 3.43 Å, 3 Ca at 3.53–3.62 Å
Ca ×8 at 0.6287 0.1552 0.5643; neighbours 7 P at 2.92–3.15 Å, 2 Si at 3.38–3.48 Å, 2 Ca at 3.53–3.62 Å
Si ×8 at 0.6265 0.1154 0.7057; neighbours 4 P at 2.25 Å, 1 Ca at 3.48 Å
Si ×8 at 0.6159 0.3763 0.4499; neighbours 4 P at 2.22–2.25 Å, 2 Ca at 3.38–3.43 Å
P ×8 at 0.8881 0.3671 0.4915; neighbours 2 Si at 2.23–2.25 Å, 4 Ca at 3.02–3.06 Å
P ×4 at 0.1354 0.8646 0.7500; neighbours 2 Si at 2.22 Å, 4 Ca at 2.91–2.94 Å
P ×8 at 0.5706 0.1179 0.4024; neighbours 2 Si at 2.25 Å, 3 Ca at 2.92–3.07 Å
P ×4 at 0.6149 0.3851 0.7500; neighbours 2 Si at 2.25 Å, 4 Ca at 3.13–3.15 Å
P ×8 at 0.8680 0.0655 0.6517; neighbours 2 Si at 2.25 Å, 3 Ca at 2.90–3.06 Å
Volume 83.3 Å³ per formula unit, formation energy −71 kcal/mol

### Na6CaZr7P12O48
Space group P1 (No. 1), 222 atoms in the conventional cell
Cell: a = 8.880 Å, b = 15.410 Å, c = 22.597 Å, α = 90.05 °, β = 90.03 °, γ = 90.04 °
Na: neighbours 5 to 7 O at 2.23–3.04 Å
Ca: neighbours 6 O at 2.20–2.42 Å
Zr: neighbours 6 O at 2.00–2.15 Å
P: neighbours 4 O at 1.50–1.56 Å
O: neighbours 1 P at 1.50–1.56 Å, 0 to 1 Zr at 2.00–2.15 Å, 0 to 3 Na at 2.23–3.04 Å, 0 to 1 Ca at 2.20–2.42 Å
Volume 1030.7 Å³ per formula unit, formation energy −5124 kcal/mol

### CrTeN
Space group Pmmn (No. 59), 6 atoms in the conventional cell, origin choice 2
Cell: a = 3.296 Å, b = 3.644 Å, c = 8.868 Å
Cr ×2 at 0.2500 0.7500 0.0966; neighbours 4 N at 1.88–1.99 Å, 2 Te at 2.73 Å
Te ×2 at 0.7500 0.7500 0.6741; neighbours 2 Cr at 2.73 Å, 2 Te at 3.30 Å
N ×2 at 0.2500 0.2500 0.0061; neighbours 4 Cr at 1.88–1.99 Å
Volume 53.2 Å³ per formula unit, formation energy 1 kcal/mol


Relaxed crystal structures (±0.05 eV per atom)

### Ca2Ti2O5
Space group Cc (No. 9), 36 atoms in the conventional cell
Cell: a = 16.096 Å, b = 5.612 Å, c = 5.485 Å, β = 109.63 °
Ca ×4 at 0.1423 0.7714 0.3515; neighbours 8 O at 2.33–3.06 Å
Ca ×4 at 0.8591 0.2295 0.6297; neighbours 7 O at 2.34–2.99 Å
Ti ×4 at 0.7505 0.2494 0.9871; neighbours 6 O at 1.94–2.14 Å
Ti ×4 at 0.9986 0.6966 0.7850; neighbours 4 O at 1.87–2.01 Å
O ×4 at 0.7690 0.5401 0.7811; neighbours 2 Ti at 1.94–2.06 Å, 4 Ca at 2.36–2.96 Å
O ×4 at 0.2314 0.5390 0.6932; neighbours 2 Ti at 1.94–2.06 Å, 4 Ca at 2.34–2.99 Å
O ×4 at 0.1126 0.8236 0.8722; neighbours 2 Ti at 1.87–2.14 Å, 3 Ca at 2.33–3.06 Å
O ×4 at 0.8886 0.1740 0.0904; neighbours 2 Ti at 1.88–2.14 Å, 2 Ca at 2.34–2.43 Å
O ×4 at 0.9980 0.6326 0.1458; neighbours 2 Ti at 2.00–2.01 Å, 2 Ca at 2.34 Å
Volume 116.7 Å³ per formula unit, formation energy -28.37 eV per formula unit

---

### GdPd2In
Space group Fm-3m (No. 225), 16 atoms in the conventional cell
Cell: a = 6.722 Å
Gd ×4 at 0.0000 0.0000 0.0000; neighbours 8 Pd at 2.91 Å, 6 In at 3.36 Å, 12 Gd at 4.75 Å
In ×4 at 0.5000 0.0000 0.0000; neighbours 8 Pd at 2.91 Å, 6 Gd at 3.36 Å
Pd ×8 at 0.2500 0.7500 0.7500; neighbours 4 In at 2.91 Å, 4 Gd at 2.91 Å, 6 Pd at 3.36 Å
Volume 75.9 Å³ per formula unit, formation energy -3.51 eV per formula unit
Same arrangement of atoms: EuPuRh2, LuTaRu2, LaHoRu2, MgPaPt2

---

### BaCu2Te2Cl2O6
Space group P2_1 (No. 4), 26 atoms in the conventional cell
Cell: a = 7.410 Å, b = 7.376 Å, c = 8.257 Å, β = 97.52 °
Ba ×2 at 0.6360 0.6580 0.0718; neighbours 6 O at 2.56–2.99 Å, 3 Cl at 3.05–3.72 Å
Cu ×2 at 0.8600 0.1585 0.0876; neighbours 4 O at 1.94–2.00 Å
Cu ×2 at 0.8120 0.6867 0.5964; neighbours 3 O at 1.92–2.00 Å, 2 Cl at 2.34–2.70 Å
Te ×2 at 0.6291 0.0331 0.3907; neighbours 3 O at 1.87 Å
Te ×2 at 0.1550 0.8060 0.2334; neighbours 4 O at 1.89–2.36 Å
Cl ×2 at 0.9457 0.3924 0.3747; neighbours 1 Cu at 2.34 Å, 1 Ba at 3.72 Å
Cl ×2 at 0.6178 0.9138 0.7638; neighbours 1 Cu at 2.70 Å, 2 Ba at 3.05–3.16 Å
O ×2 at 0.0249 0.2207 0.9323; neighbours 1 Te at 1.89 Å, 1 Cu at 1.94 Å, 1 Ba at 2.56 Å
O ×2 at 0.6883 0.7867 0.3977; neighbours 1 Te at 1.87 Å, 1 Cu at 1.92 Å, 1 Ba at 2.83 Å
O ×2 at 0.3762 0.0011 0.3722; neighbours 2 Te at 1.88–2.36 Å, 1 Cu at 2.00 Å
O ×2 at 0.0499 0.0409 0.2360; neighbours 1 Te at 1.90 Å, 2 Cu at 1.94 Å
O ×2 at 0.2998 0.8219 0.0611; neighbours 1 Te at 1.89 Å, 1 Cu at 2.00 Å, 2 Ba at 2.76–2.78 Å
O ×2 at 0.3503 0.5490 0.8328; neighbours 1 Te at 1.88 Å, 1 Cu at 1.94 Å, 2 Ba at 2.82–2.99 Å
Volume 223.7 Å³ per formula unit, formation energy -19.42 eV per formula unit